Crystal structures (calculated, from a machine-learned potential, ±0.05 eV per atom)

AlP3O9
Space group Cc (No. 9), 156 atoms in the conventional cell
Cell: a = 12.816 Å, b = 18.621 Å, c = 9.194 Å, β = 126.79 °
Al ×4 at 0.0079 0.4114 0.5153
Al ×4 at 0.0057 0.0793 0.5111
Al ×4 at 0.4858 0.2555 0.4782
P ×4 at 0.1472 0.4727 0.3485
P ×4 at 0.1308 0.1361 0.3200
P ×4 at 0.6286 0.3043 0.3126
P ×4 at 0.3751 0.4687 0.1934
P ×4 at 0.3572 0.1373 0.1682
P ×4 at 0.8614 0.3013 0.1673
P ×4 at 0.2302 0.3513 0.2215
P ×4 at 0.2712 0.0160 0.2844
P ×4 at 0.7570 0.1824 0.2657
O ×4 at 0.5161 0.2882 0.3143
O ×4 at 0.0511 0.4643 0.3870
O ×4 at 0.0293 0.1090 0.3364
O ×4 at 0.7217 0.3555 0.4771
O ×4 at 0.2884 0.4759 0.5347
O ×4 at 0.2223 0.1898 0.4806
O ×4 at 0.5976 0.3379 0.1445
O ×4 at 0.6261 0.0318 0.2261
O ×4 at 0.0878 0.1708 0.1475
O ×4 at 0.6581 0.4773 0.1290
O ×4 at 0.6376 0.1571 0.0901
O ×4 at 0.1323 0.3035 0.0728
O ×4 at 0.8742 0.4744 0.4447
O ×4 at 0.8467 0.1283 0.4013
O ×4 at 0.3451 0.3188 0.3887
O ×4 at 0.8877 0.3576 0.2986
O ×4 at 0.4114 0.4990 0.3672
O ×4 at 0.3688 0.1886 0.3003
O ×4 at 0.9612 0.2892 0.1369
O ×4 at 0.4850 0.4471 0.1897
O ×4 at 0.4635 0.1384 0.1479
O ×4 at 0.7293 0.4265 0.8663
O ×4 at 0.6552 0.1011 0.7724
O ×4 at 0.2190 0.2637 0.8609
O ×4 at 0.8398 0.4406 0.7162
O ×4 at 0.7745 0.0949 0.6341
O ×4 at 0.3419 0.2729 0.7283
Volume 146.4 Å³ per formula unit, formation energy -35.04 eV per formula unit

Fe3P2O16
Space group P1 (No. 1), 21 atoms in the conventional cell
Cell: a = 4.519 Å, b = 7.357 Å, c = 7.931 Å, α = 81.67 °, β = 83.67 °, γ = 83.70 °
Fe ×1 at 0.9377 0.0460 0.0482
Fe ×1 at 0.5587 0.3500 0.3837
Fe ×1 at 0.4608 0.6339 0.6055
P ×1 at 0.0323 0.3200 0.6720
P ×1 at 0.9856 0.6640 0.3193
O ×1 at 0.8697 0.4938 0.2685
O ×1 at 0.1502 0.4894 0.7225
O ×1 at 0.7911 0.7433 0.4669
O ×1 at 0.2344 0.2398 0.5272
O ×1 at 0.9756 0.1758 0.8245
O ×1 at 0.0259 0.8092 0.1654
O ×1 at 0.6059 0.9030 0.9400
O ×1 at 0.2641 0.1575 0.1009
O ×1 at 0.6714 0.1564 0.2368
O ×1 at 0.3573 0.8282 0.7414
O ×1 at 0.4109 0.0587 0.2386
O ×1 at 0.6014 0.9150 0.7758
O ×1 at 0.7197 0.3862 0.6013
O ×1 at 0.3021 0.5982 0.3846
O ×1 at 0.6364 0.5157 0.9415
O ×1 at 0.4086 0.5159 0.0355
Volume 258.1 Å³ per formula unit, formation energy -25.86 eV per formula unit

NaTiP2O7
Space group P2_1/c (No. 14), 44 atoms in the conventional cell
Cell: a = 7.383 Å, b = 7.848 Å, c = 9.736 Å, β = 111.98 °
Na ×4 at 0.7836 0.9787 0.2889
Ti ×4 at 0.7604 0.5080 0.2488
P ×4 at 0.1728 0.7138 0.4555
P ×4 at 0.5722 0.7543 0.4569
O ×4 at 0.3732 0.6579 0.4391
O ×4 at 0.8716 0.3947 0.1034
O ×4 at 0.6838 0.7190 0.1210
O ×4 at 0.4842 0.4188 0.1314
O ×4 at 0.0350 0.9163 0.8559
O ×4 at 0.8037 0.2058 0.8836
O ×4 at 0.6754 0.8669 0.8930
Volume 130.8 Å³ per formula unit, formation energy -30.25 eV per formula unit

Ca3Ho
Space group Pm-3m (No. 221), 4 atoms in the conventional cell
Cell: a = 5.403 Å
Ca ×3 at 0.0000 0.5000 0.0000
Ho ×1 at 0.5000 0.5000 0.5000
Volume 157.7 Å³ per formula unit, formation energy 0.68 eV per formula unit

HgGa2Te4
Space group I-42m (No. 121), 14 atoms in the conventional cell
Cell: a = 5.927 Å, c = 12.278 Å
Ga ×4 at 0.0000 0.5000 0.2500
Hg ×2 at 0.0000 0.0000 0.0000
Te ×8 at 0.2816 0.7184 0.1209
Volume 215.7 Å³ per formula unit, formation energy -2.60 eV per formula unit

Li4RhH7S3O13
Space group P1 (No. 1), 28 atoms in the conventional cell
Cell: a = 6.899 Å, b = 7.038 Å, c = 7.272 Å, α = 87.38 °, β = 64.77 °, γ = 79.20 °
Li ×1 at 0.4807 0.9538 0.2528
Li ×1 at 0.9872 0.7338 0.3994
Li ×1 at 0.6199 0.6322 0.6138
Li ×1 at 0.9109 0.6010 0.8039
H ×1 at 0.8631 0.6902 0.1309
H ×1 at 0.5315 0.8108 0.9446
H ×1 at 0.1314 0.8648 0.5710
H ×1 at 0.0682 0.5262 0.0809
H ×1 at 0.4188 0.6353 0.9611
H ×1 at 0.2436 0.6745 0.6340
H ×1 at 0.9610 0.3994 0.5114
Rh ×1 at 0.1122 0.9099 0.9657
S ×1 at 0.4862 0.2585 0.5922
S ×1 at 0.1319 0.1762 0.7899
S ×1 at 0.6044 0.1866 0.8194
O ×1 at 0.2043 0.8906 0.3147
O ×1 at 0.5630 0.8521 0.4669
O ×1 at 0.7167 0.8070 0.0285
O ×1 at 0.4132 0.4743 0.6295
O ×1 at 0.0311 0.3606 0.9192
O ×1 at 0.5062 0.3596 0.9623
O ×1 at 0.7936 0.9870 0.0458
O ×1 at 0.0965 0.0290 0.2142
O ×1 at 0.6861 0.9180 0.5395
O ×1 at 0.0071 0.6572 0.1407
O ×1 at 0.4384 0.7574 0.8930
O ×1 at 0.1222 0.7841 0.6898
O ×1 at 0.8987 0.5277 0.5706
Volume 313.5 Å³ per formula unit, formation energy -26.38 eV per formula unit

Mg6ZnNbO8
Space group P4/mmm (No. 123), 16 atoms in the conventional cell
Cell: a = 4.294 Å, c = 8.511 Å
Mg ×1 at 0.5000 0.5000 0.5000
Mg ×1 at 0.0000 0.0000 0.5000
Mg ×4 at 0.0000 0.5000 0.7449
Nb ×1 at 0.0000 0.0000 0.0000
Zn ×1 at 0.5000 0.5000 0.0000
O ×2 at 0.5000 0.5000 0.7466
O ×2 at 0.0000 0.0000 0.7373
O ×2 at 0.0000 0.5000 0.0000
O ×2 at 0.0000 0.5000 0.5000
Volume 157.0 Å³ per formula unit, formation energy -41.86 eV per formula unit

Mg3Fe
Space group Pmm2 (No. 25), 4 atoms in the conventional cell
Cell: a = 2.964 Å, b = 4.805 Å, c = 5.256 Å
Mg ×1 at 0.5000 0.0000 0.6605
Mg ×1 at 0.5000 0.5000 0.3252
Mg ×1 at 0.0000 0.5000 0.8542
Fe ×1 at 0.0000 0.0000 0.1601
Volume 74.9 Å³ per formula unit, formation energy 0.99 eV per formula unit

Crystal structure (±0.03 eV/atom)

### Li9Co5Mn2O16
Space group Cm (No. 8), 64 atoms in the conventional cell
Cell: a = 12.269 Å, b = 2.821 Å, c = 14.973 Å, β = 90.90 °
Li ×2 at 0.3060 0.0000 0.9212; neighbours 6 O at 1.84–2.39 Å
Li ×2 at 0.4228 0.5000 0.7993; neighbours 6 O at 1.99–2.37 Å
Li ×2 at 0.0728 0.5000 0.6964; neighbours 6 O at 2.04–2.30 Å
Li ×2 at 0.1946 0.5000 0.0566; neighbours 6 O at 1.97–2.19 Å
Li ×2 at 0.0643 0.0000 0.1878; neighbours 6 O at 2.06–2.09 Å
Li ×2 at 0.4332 0.0000 0.3139; neighbours 6 O at 2.00–2.10 Å
Li ×2 at 0.1882 0.0000 0.5730; neighbours 6 O at 1.90–2.27 Å
Li ×2 at 0.3148 0.5000 0.4466; neighbours 6 O at 2.00–2.23 Å
Li ×2 at 0.2501 0.0000 0.7532; neighbours 6 O at 2.00–2.09 Å
Mn ×2 at 0.0003 0.0000 0.0008; neighbours 6 O at 1.86–1.96 Å
Mn ×2 at 0.1244 0.0000 0.3740; neighbours 6 O at 1.89–1.96 Å
Co ×2 at 0.1259 0.5000 0.8730; neighbours 6 O at 1.85–2.02 Å
Co ×2 at 0.3729 0.5000 0.6251; neighbours 6 O at 1.81–1.97 Å
Co ×2 at 0.0007 0.5000 0.4994; neighbours 6 O at 1.88–1.96 Å
Co ×2 at 0.2503 0.5000 0.2497; neighbours 6 O at 1.90–1.93 Å
Co ×2 at 0.3764 0.0000 0.1282; neighbours 6 O at 1.90–1.93 Å
O ×2 at 0.4724 0.0000 0.9204; neighbours 2 Mn at 1.88 Å, 1 Co at 2.02 Å, 3 Li at 2.04–2.37 Å
O ×2 at 0.0915 0.0000 0.7948; neighbours 2 Co at 1.88 Å, 4 Li at 2.05–2.07 Å
O ×2 at 0.2294 0.5000 0.6517; neighbours 1 Co at 1.81 Å, 5 Li at 1.90–2.09 Å
O ×2 at 0.3539 0.5000 0.0443; neighbours 2 Co at 1.91 Å, 1 Mn at 1.92 Å, 3 Li at 1.97–2.39 Å
O ×2 at 0.2293 0.0000 0.1653; neighbours 3 Co at 1.90 Å, 3 Li at 2.06–2.19 Å
O ×2 at 0.0996 0.5000 0.2854; neighbours 1 Co at 1.93 Å, 2 Mn at 1.96 Å, 3 Li at 2.07–2.09 Å
O ×2 at 0.3547 0.0000 0.5355; neighbours 3 Co at 1.88–1.96 Å, 3 Li at 2.00–2.13 Å
O ×2 at 0.4771 0.5000 0.4099; neighbours 1 Mn at 1.89 Å, 2 Co at 1.96 Å, 3 Li at 2.07 Å
O ×2 at 0.1457 0.0000 0.9670; neighbours 1 Mn at 1.86 Å, 2 Co at 2.01 Å, 3 Li at 2.03–2.09 Å
O ×2 at 0.2724 0.5000 0.8463; neighbours 5 Li at 1.84–2.00 Å, 1 Co at 1.85 Å
O ×2 at 0.4069 0.0000 0.7038; neighbours 2 Co at 1.88 Å, 4 Li at 2.02–2.07 Å
O ×2 at 0.0259 0.5000 0.0891; neighbours 1 Co at 1.93 Å, 2 Mn at 1.96 Å, 3 Li at 2.09–2.13 Å
O ×2 at 0.3980 0.5000 0.2134; neighbours 3 Co at 1.90–1.92 Å, 3 Li at 2.08–2.10 Å
O ×2 at 0.2724 0.0000 0.3357; neighbours 1 Mn at 1.91 Å, 2 Co at 1.93 Å, 3 Li at 2.00–2.23 Å
O ×2 at 0.0235 0.0000 0.5811; neighbours 3 Co at 1.88–1.97 Å, 3 Li at 2.03–2.30 Å
O ×2 at 0.1508 0.5000 0.4582; neighbours 2 Mn at 1.92 Å, 1 Co at 1.95 Å, 3 Li at 2.02–2.27 Å
Volume 259.1 Å³ per formula unit, formation energy -1.840 eV/atom